Crystal structures of NdAgAs2 (calculated, machine-learned potential, ±0.6 kcal/mol)

A) P2_1/m, 84.1 Å³ per formula unit, relative energy 0.0 kcal/mol; a = 4.036 Å, b = 3.994 Å, c = 10.430 Å, β = 91.1 °
   Nd (0.263, 0.750, 0.769): 8 As at 2.99–3.17 Å, 4 Ag at 3.44–3.46 Å, 4 Nd at 3.99–4.04 Å
   Ag (0.750, 0.750, 0.500): 4 As at 2.74 Å, 4 Ag at 2.84 Å, 4 Nd at 3.44–3.46 Å
   As (0.241, 0.750, 0.320): 4 Ag at 2.74 Å, 4 Nd at 2.99 Å
   As (0.795, 0.750, 0.997): 2 As at 2.59 Å, 4 Nd at 3.06–3.17 Å

B) Pnma, 84.0 Å³ per formula unit, relative energy 0.0 kcal/mol; a = 20.853 Å, b = 3.994 Å, c = 4.036 Å
   Nd (0.115, 0.250, 0.726): 8 As at 2.99–3.17 Å, 4 Ag at 3.44–3.46 Å, 4 Nd at 3.99–4.04 Å
   Ag (0.250, 0.750, 0.726): 4 As at 2.74 Å, 4 Ag at 2.84 Å, 4 Nd at 3.44–3.46 Å
   As (0.160, 0.750, 0.226): 4 Ag at 2.74 Å, 4 Nd at 2.99 Å
   As (0.002, 0.250, 0.204): 2 As at 2.59 Å, 4 Nd at 3.06–3.17 Å

---

Crystal structures of NdAgPb (±0.5 kcal/mol)

a) P-3m1, 78.2 Å³ per formula unit, relative energy 21.1 kcal/mol
   Nd: 6 Pb at 3.23–3.86 Å, 6 Ag at 3.26–3.31 Å, 8 Nd at 3.38–4.88 Å
   Ag: 3 Ag at 2.82 Å, 1 Pb at 3.22 Å, 6 Nd at 3.26–3.31 Å
   Pb: 3 Pb at 3.01 Å, 1 Ag at 3.22 Å, 6 Nd at 3.23–3.86 Å
b) P6_3mc, 74.9 Å³ per formula unit, relative energy 0.0 kcal/mol
   Nd: 6 Ag at 3.14–3.58 Å, 6 Pb at 3.21–3.49 Å, 8 Nd at 3.78–4.78 Å
   Ag: 4 Pb at 2.83–3.14 Å, 6 Nd at 3.14–3.58 Å
   Pb: 4 Ag at 2.83–3.14 Å, 6 Nd at 3.21–3.49 Å